Relaxed crystal structure (computed, ±0.7 kcal/mol per atom)

Rb2AgPS4
Space group P-1 (No. 2), 16 atoms in the conventional cell
Cell: a = 6.580 Å, b = 6.827 Å, c = 10.875 Å, α = 95.26 °, β = 107.02 °, γ = 111.17 °
Rb ×2 at 0.8518 0.7299 0.1027; neighbours 7 S at 3.26–3.43 Å
Rb ×2 at 0.4385 0.9795 0.6882; neighbours 8 S at 3.30–3.83 Å
Ag ×2 at 0.7789 0.5860 0.4158; neighbours 4 S at 2.47–2.82 Å
P ×2 at 0.8638 0.6439 0.7331; neighbours 4 S at 2.02–2.06 Å
S ×2 at 0.1514 0.7689 0.8982; neighbours 1 P at 2.02 Å, 4 Rb at 3.35–3.47 Å
S ×2 at 0.5721 0.5621 0.7857; neighbours 1 P at 2.06 Å, 1 Ag at 2.47 Å, 4 Rb at 3.26–3.72 Å
S ×2 at 0.8714 0.8683 0.6199; neighbours 1 P at 2.05 Å, 1 Ag at 2.57 Å, 4 Rb at 3.36–3.83 Å
S ×2 at 0.8409 0.3692 0.6237; neighbours 1 P at 2.06 Å, 2 Ag at 2.58–2.82 Å, 3 Rb at 3.30–3.50 Å
Volume 212.4 Å³ per formula unit, formation energy -167 kcal/mol